# Lowest-energy products of mixtures of solids, 0 K (computed, machine-learned potential)

BaCl2 + La: no products of lower energy found

IrSe2 + 2 Cd = Ir + 2 CdSe
Formation energies (eV): IrSe2 −1.160; Cd 0.000; Ir 0.000; CdSe −1.506.
ΔE = 1×(0.000) + 2×(−1.506) − 1×(−1.160) − 2×(0.000) ≈ −1.85 ± 0.19 eV

Cr2Se3 + 6 K = 2 Cr + 3 K2Se
Formation energies (eV): Cr2Se3 −3.618; K 0.000; Cr 0.000; K2Se −3.842.
ΔE = 2×(0.000) + 3×(−3.842) − 1×(−3.618) − 6×(0.000) ≈ −7.91 ± 0.4 eV

As2Se3 + 3 Pb = 2 As + 3 PbSe
Formation energies (eV): As2Se3 −0.705; Pb 0.000; As 0.000; PbSe −1.014.
ΔE = 2×(0.000) + 3×(−1.014) − 1×(−0.705) − 3×(0.000) ≈ −2.34 ± 0.3 eV

Tm2O3 + Zn: no products of lower energy found

PdBr2 + NiBr2: no products of lower energy found

BaI2 + NdI3: no products of lower energy found

TbCl3 + Gd = Tb + GdCl3
Formation energies (eV): TbCl3 −10.494; Gd 0.000; Tb 0.000; GdCl3 −10.527.
ΔE = 1×(0.000) + 1×(−10.527) − 1×(−10.494) − 1×(0.000) ≈ −0.03 ± 0.1 eV